Crystal structures (computed, machine-learned potential, ±3 kJ/mol per atom)

### Li8TeN2
Space group I4_1md (No. 109), 44 atoms in the conventional cell
Cell: a = 7.146 Å, c = 10.147 Å
Li ×16 at 0.1861 0.7448 0.3286; neighbours 2 N at 2.08–2.20 Å, 2 Te at 2.87–2.93 Å
Li ×8 at 0.1540 0.0000 0.4411; neighbours 3 N at 2.07–2.11 Å, 1 Te at 3.23 Å
Li ×4 at 0.0000 0.0000 0.2089; neighbours 2 N at 1.97 Å, 1 Te at 3.17 Å
Li ×4 at 0.5000 0.5000 0.1262; neighbours 2 N at 2.09 Å, 1 Te at 2.74 Å
Te ×4 at 0.0000 0.5000 0.1461; neighbours 12 Li at 2.74–3.23 Å
N ×8 at 0.2687 0.0000 0.2500; neighbours 9 Li at 1.97–2.20 Å
Volume 129.6 Å³ per formula unit, formation energy -717 kJ/mol

---

### NiSe
Space group P6_3/mmc (No. 194), 4 atoms in the conventional cell
Cell: a = 3.658 Å, c = 5.316 Å
Ni ×2 at 0.0000 0.0000 0.0000; neighbours 6 Se at 2.50 Å
Se ×2 at 0.3333 0.6667 0.2500; neighbours 6 Ni at 2.50 Å
Volume 30.8 Å³ per formula unit, formation energy -74 kJ/mol